# Relaxed crystal structures (computed, machine-learned potential, ±1.2 kcal/mol per atom)

### CeCrB4
Space group Pbam (No. 55), 24 atoms in the conventional cell
Cell: a = 5.947 Å, b = 11.500 Å, c = 3.536 Å
Ce ×4; neighbours 14 B at 2.65–2.77 Å, 4 Cr at 3.06–3.09 Å, 5 Ce at 3.54–3.77 Å
Cr ×4; neighbours 10 B at 2.29–2.34 Å, 1 Cr at 2.37 Å, 4 Ce at 3.06–3.09 Å
B ×4; neighbours 3 B at 1.80–1.85 Å, 2 Cr at 2.32 Å, 4 Ce at 2.73–2.76 Å
B ×4; neighbours 3 B at 1.73–1.82 Å, 2 Cr at 2.33 Å, 4 Ce at 2.72–2.75 Å
B ×4; neighbours 3 B at 1.70–1.74 Å, 4 Cr at 2.29 Å, 2 Ce at 2.65 Å
B ×4; neighbours 3 B at 1.74–1.85 Å, 2 Cr at 2.34 Å, 4 Ce at 2.70–2.77 Å
Volume 60.5 Å³ per formula unit, formation energy -90 kcal/mol

---

### CeFeB4
Space group Pbam (No. 55), 24 atoms in the conventional cell
Cell: a = 5.924 Å, b = 11.474 Å, c = 3.457 Å
Ce ×4; neighbours 14 B at 2.62–2.73 Å, 4 Fe at 2.99–3.10 Å, 9 Ce at 3.46–5.10 Å
Fe ×4; neighbours 10 B at 2.21–2.32 Å, 3 Fe at 2.60–3.46 Å, 4 Ce at 2.99–3.10 Å
B ×4; neighbours 3 B at 1.68–1.73 Å, 4 Fe at 2.32 Å, 2 Ce at 2.62 Å
B ×4; neighbours 3 B at 1.72–1.83 Å, 2 Fe at 2.28 Å, 4 Ce at 2.70–2.72 Å
B ×4; neighbours 3 B at 1.73–1.86 Å, 2 Fe at 2.27 Å, 4 Ce at 2.68–2.73 Å
B ×4; neighbours 3 B at 1.79–1.86 Å, 2 Fe at 2.21 Å, 4 Ce at 2.71–2.73 Å
Volume 58.7 Å³ per formula unit, formation energy -82 kcal/mol

---

### Ce4Fe3B6
Space group R-3m (No. 166), 39 atoms in the conventional cell
Cell: a = 5.280 Å, c = 22.477 Å
Ce ×6; neighbours 6 B at 2.70 Å, 7 Ce at 3.05–4.56 Å, 7 Fe at 3.16–3.49 Å
Ce ×6; neighbours 6 B at 2.71 Å, 8 Ce at 3.05–4.54 Å, 6 Fe at 3.17–3.48 Å
Fe ×3; neighbours 2 Fe at 2.54 Å, 12 Ce at 3.48 Å
Fe ×6; neighbours 6 B at 2.14 Å, 1 Fe at 2.54 Å, 7 Ce at 3.16–3.25 Å
B ×18; neighbours 3 B at 1.75–1.77 Å, 2 Fe at 2.14 Å, 4 Ce at 2.70 Å
Volume 180.9 Å³ per formula unit, formation energy -121 kcal/mol

---

### Ce5Fe2B6
Space group R-3m (No. 166), 39 atoms in the conventional cell
Cell: a = 5.375 Å, c = 24.046 Å
Ce ×3; neighbours 2 Fe at 2.83 Å, 12 Ce at 3.66 Å
Ce ×6; neighbours 6 B at 2.73 Å, 10 Ce at 3.10–4.98 Å, 4 Fe at 3.23 Å
Ce ×6; neighbours 6 B at 2.71 Å, 11 Ce at 3.10–5.01 Å, 3 Fe at 3.22 Å
Fe ×6; neighbours 6 B at 2.14 Å, 8 Ce at 2.83–3.24 Å
B ×18; neighbours 3 B at 1.79 Å, 2 Fe at 2.14 Å, 4 Ce at 2.71–2.73 Å
Volume 200.6 Å³ per formula unit, formation energy -137 kcal/mol

---

### Ce2Fe14B
Space group P4_2/mnm (No. 136), 68 atoms in the conventional cell
Cell: a = 8.726 Å, c = 12.084 Å
Ce ×4; neighbours 1 B at 2.89 Å, 16 Fe at 3.05–3.36 Å, 3 Ce at 3.52–3.78 Å
Ce ×4; neighbours 16 Fe at 3.03–3.24 Å, 2 B at 3.21 Å, 2 Ce at 3.78 Å
Fe ×16; neighbours 10 Fe at 2.36–2.64 Å, 2 Ce at 3.04–3.25 Å
Fe ×16; neighbours 1 B at 2.10 Å, 10 Fe at 2.44–3.10 Å, 2 Ce at 3.04 Å
Fe ×8; neighbours 12 Fe at 2.62–2.77 Å, 2 Ce at 3.03–3.11 Å
Fe ×8; neighbours 9 Fe at 2.36–2.77 Å, 3 Ce at 3.24 Å
Fe ×4; neighbours 2 B at 2.07 Å, 9 Fe at 2.48–2.82 Å, 2 Ce at 3.16 Å
Fe ×4; neighbours 8 Fe at 2.47–2.57 Å, 4 Ce at 3.10–3.36 Å
B ×4; neighbours 6 Fe at 2.07–2.10 Å, 3 Ce at 2.89–3.21 Å
Volume 230.0 Å³ per formula unit, formation energy -20 kcal/mol

---

### CeNd3Fe28B2
Space group Cmmm (No. 65), 136 atoms in the conventional cell
Cell: a = 12.340 Å, b = 12.359 Å, c = 12.106 Å
Ce ×4; neighbours 16 Fe at 3.03–3.25 Å, 2 B at 3.22 Å, 2 Nd at 3.78 Å
Nd ×4; neighbours 16 Fe at 3.04–3.26 Å, 2 B at 3.22 Å, 2 Nd at 3.77 Å
Nd ×4; neighbours 1 B at 2.88 Å, 16 Fe at 3.05–3.36 Å, 1 Nd at 3.52 Å, 2 Ce at 3.78 Å
Nd ×4; neighbours 1 B at 2.88 Å, 16 Fe at 3.05–3.36 Å, 3 Nd at 3.53–3.77 Å
Fe ×8; neighbours 12 Fe at 2.62–2.77 Å, 1 Ce at 3.03 Å, 1 Nd at 3.11 Å
Fe ×8; neighbours 12 Fe at 2.62–2.76 Å, 2 Nd at 3.04–3.11 Å
Fe ×8; neighbours 9 Fe at 2.37–2.77 Å, 1 Ce at 3.25 Å, 2 Nd at 3.26 Å
Fe ×8; neighbours 9 Fe at 2.37–2.76 Å, 3 Nd at 3.26 Å
Fe ×16; neighbours 10 Fe at 2.37–2.65 Å, 1 Ce at 3.04 Å, 1 Nd at 3.25 Å
Fe ×16; neighbours 10 Fe at 2.37–2.64 Å, 2 Nd at 3.05–3.25 Å
Fe ×4; neighbours 2 B at 2.08 Å, 9 Fe at 2.48–2.80 Å, 2 Nd at 3.16 Å
Fe ×4; neighbours 2 B at 2.07 Å, 9 Fe at 2.48–2.80 Å, 2 Ce at 3.16 Å
Fe ×16; neighbours 1 B at 2.10 Å, 10 Fe at 2.44–3.09 Å, 1 Ce at 3.04 Å, 1 Nd at 3.05 Å
Fe ×16; neighbours 1 B at 2.10 Å, 10 Fe at 2.44–3.11 Å, 2 Nd at 3.05 Å
Fe ×4; neighbours 8 Fe at 2.47–2.56 Å, 2 Ce at 3.10 Å, 2 Nd at 3.36 Å
Fe ×4; neighbours 8 Fe at 2.48–2.57 Å, 4 Nd at 3.10–3.36 Å
B ×4; neighbours 6 Fe at 2.07–2.10 Å, 1 Nd at 2.88 Å, 2 Ce at 3.22 Å
B ×4; neighbours 6 Fe at 2.08–2.10 Å, 3 Nd at 2.88–3.22 Å
Volume 461.5 Å³ per formula unit, formation energy -31 kcal/mol


# Relaxed crystal structure (±0.03 eV/atom)

Ce6B2Ge9O30
Space group P2_1/c (No. 14), 94 atoms in the conventional cell
Cell: a = 8.738 Å, b = 10.739 Å, c = 13.118 Å, β = 125.62 °
Ce ×4 at 0.2361 0.3228 0.7314
Ce ×4 at 0.5141 0.3314 0.5587
Ce ×4 at 0.7936 0.3324 0.9459
Ge ×4 at 0.1226 0.4619 0.4682
Ge ×4 at 0.1266 0.6729 0.7624
Ge ×4 at 0.4981 0.9173 0.2489
Ge ×4 at 0.8856 0.4861 0.7604
Ge ×2 at 0.5000 0.5000 0.0000
B ×4 at 0.8058 0.6625 0.0253
O ×4 at 0.9349 0.4852 0.2909
O ×4 at 0.9503 0.5687 0.0707
O ×4 at 0.4900 0.8128 0.1354
O ×4 at 0.9652 0.3899 0.5148
O ×4 at 0.6775 0.8648 0.5608
O ×4 at 0.1331 0.6697 0.3060
O ×4 at 0.6677 0.9535 0.8717
O ×4 at 0.3088 0.3144 0.1117
O ×4 at 0.7157 0.9813 0.0827
O ×4 at 0.3101 0.6941 0.7342
O ×4 at 0.9580 0.8547 0.3134
O ×4 at 0.4988 0.9735 0.6389
O ×4 at 0.3147 0.5312 0.2328
O ×4 at 0.3192 0.6304 0.9280
O ×4 at 0.0998 0.2886 0.4123
Volume 500.3 Å³ per formula unit, formation energy -2.738 eV/atom